# Crystal structures (calculated, from a machine-learned potential, ±3 kJ/mol per atom)

K2BiAuF6
Space group Fm-3m (No. 225), 40 atoms in the conventional cell
Cell: a = 9.257 Å
K ×8 at 0.7500 0.2500 0.2500; neighbours 12 F at 3.27 Å
Bi ×4 at 0.5000 0.0000 0.5000; neighbours 6 F at 2.22 Å
Au ×4 at 0.0000 0.5000 0.0000; neighbours 6 F at 2.41 Å
F ×24 at 0.7398 0.5000 0.0000; neighbours 1 Bi at 2.22 Å, 1 Au at 2.41 Å, 4 K at 3.27 Å
Volume 198.3 Å³ per formula unit, formation energy -1963 kJ/mol

TlBePO4
Space group Pna2_1 (No. 33), 28 atoms in the conventional cell
Cell: a = 9.322 Å, b = 8.026 Å, c = 4.806 Å
Be ×4 at 0.3524 0.6160 0.9656; neighbours 4 O at 1.61–1.63 Å
Tl ×4 at 0.0301 0.3449 0.9701; neighbours 5 O at 2.66–3.02 Å
P ×4 at 0.3288 0.4202 0.4663; neighbours 4 O at 1.53 Å
O ×4 at 0.2169 0.2932 0.5601; neighbours 1 P at 1.53 Å, 1 Be at 1.63 Å, 1 Tl at 2.66 Å
O ×4 at 0.4778 0.3432 0.5049; neighbours 1 P at 1.53 Å, 1 Be at 1.63 Å, 2 Tl at 2.74–3.02 Å
O ×4 at 0.3022 0.4640 0.1606; neighbours 1 P at 1.53 Å, 1 Be at 1.61 Å, 1 Tl at 2.86 Å
O ×4 at 0.3146 0.5788 0.6434; neighbours 1 P at 1.54 Å, 1 Be at 1.62 Å, 1 Tl at 2.71 Å
Volume 89.9 Å³ per formula unit, formation energy -1669 kJ/mol

RbLaW2O8
Space group C2/m (No. 12), 48 atoms in the conventional cell
Cell: a = 10.327 Å, b = 10.884 Å, c = 7.635 Å, β = 126.05 °
Rb ×4 at 0.3149 0.0000 0.9679; neighbours 11 O at 2.66–3.71 Å
La ×4 at 0.5000 0.8040 0.5000; neighbours 8 O at 2.47–2.55 Å
W ×4 at 0.1989 0.0000 0.4349; neighbours 6 O at 1.78–2.15 Å
W ×4 at 0.5000 0.3376 0.0000; neighbours 6 O at 1.77–2.18 Å
O ×4 at 0.9852 0.0000 0.1546; neighbours 3 W at 1.97–2.18 Å, 1 Rb at 2.66 Å
O ×8 at 0.1675 0.1259 0.5539; neighbours 1 W at 1.78 Å, 1 La at 2.47 Å, 1 Rb at 2.92 Å
O ×4 at 0.5808 0.0000 0.4041; neighbours 1 W at 1.84 Å, 2 La at 2.55 Å, 2 Rb at 2.81–3.58 Å
O ×8 at 0.7829 0.1253 0.7674; neighbours 2 W at 1.91–2.15 Å, 1 La at 2.51 Å, 1 Rb at 3.06 Å
O ×8 at 0.5447 0.2391 0.8575; neighbours 1 W at 1.77 Å, 1 La at 2.53 Å, 2 Rb at 2.89–3.71 Å
Volume 173.5 Å³ per formula unit, formation energy -3155 kJ/mol

---

# Crystal structure

### Li3Mn2O5
Space group C2/m (No. 12), 40 atoms in the conventional cell
Cell: a = 12.929 Å, b = 2.818 Å, c = 9.649 Å, β = 103.51 °
Li ×2 at 0.0000 0.0000 0.0000; neighbours 6 O at 2.06–2.13 Å
Li ×2 at 0.0000 0.5000 0.5000; neighbours 6 O at 2.03–2.11 Å
Li ×4 at 0.1957 0.0000 0.5974; neighbours 6 O at 2.09–2.23 Å
Li ×4 at 0.0949 0.5000 0.7936; neighbours 6 O at 1.96–2.27 Å
Mn ×4 at 0.0898 0.0000 0.3076; neighbours 6 O at 1.78–2.15 Å, 2 Mn at 2.82 Å
Mn ×4 at 0.1983 0.5000 0.1039; neighbours 6 O at 1.92–2.20 Å, 2 Mn at 2.82 Å
O ×4 at 0.3552 0.0000 0.5643; neighbours 2 Mn at 1.90 Å, 4 Li at 2.09–2.16 Å
O ×4 at 0.9616 0.0000 0.3450; neighbours 1 Mn at 1.78 Å, 5 Li at 1.96–2.23 Å
O ×4 at 0.2618 0.5000 0.7564; neighbours 3 Mn at 1.93–2.15 Å, 3 Li at 2.11–2.27 Å
O ×4 at 0.1522 0.0000 0.9678; neighbours 3 Mn at 1.92–2.20 Å, 3 Li at 2.06–2.19 Å
O ×4 at 0.0506 0.5000 0.1682; neighbours 3 Mn at 1.93–2.14 Å, 3 Li at 2.00–2.13 Å
Volume 85.4 Å³ per formula unit, formation energy -2085 kJ/mol